Crystal structure (calculated, machine-learned potential, ±3 kJ/mol per atom)

### NaMnF4
Space group P2_1/c (No. 14), 12 atoms in the conventional cell
Cell: a = 5.726 Å, b = 4.874 Å, c = 5.726 Å, β = 108.64 °
Na ×2 at 0.5000 0.5000 0.0000; neighbours 6 F at 2.23–2.35 Å
Mn ×2 at 0.0000 0.5000 0.5000; neighbours 6 F at 1.82–2.14 Å
F ×4 at 0.3045 0.1542 0.1118; neighbours 1 Mn at 1.82 Å, 2 Na at 2.23–2.27 Å
F ×4 at 0.8776 0.2308 0.6641; neighbours 2 Mn at 1.88–2.14 Å, 1 Na at 2.35 Å
Volume 75.7 Å³ per formula unit, formation energy -1675 kJ/mol

* * *

Crystal structure (±0.05 eV per atom)

### Re4Co3B4
Space group P4/mbm (No. 127), 22 atoms in the conventional cell
Cell: a = 5.286 Å, c = 7.902 Å
Co ×4 at 0.6606 0.1606 0.5000
Co ×2 at 0.5000 0.5000 0.0000
Re ×8 at 0.1747 0.6747 0.2226
B ×4 at 0.6221 0.1221 0.0000
B ×4 at 0.5000 0.5000 0.3772
Volume 110.4 Å³ per formula unit, formation energy -2.25 eV per formula unit